Lowest-energy products of mixtures of solids, 0 K (calculated, machine-learned potential)

4 CrO3 + 2 Pr2O3 -> O2 + 4 PrCrO4
Formation energies (kcal/mol): CrO3 -140.2; Pr2O3 -429.7; O2 0.0; PrCrO4 -376.6.
ΔE = 1×(0.0) + 4×(-376.6) − 4×(-140.2) − 2×(-429.7) ≈ -86 ± 12 kcal/mol

CeF3 + Cs: no products of lower energy found

FeF3 + PdF4: no products of lower energy found


SiO2 + WO2: no products of lower energy found
CCl3 + GeCl4: no products of lower energy found
SiS2 + IrS2: no products of lower energy found
2 RuO2 + Ho2O3 -> Ho2Ru2O7   -32 ± 18 kJ/mol
PdS2 + EuS -> EuS2 + PdS   -10 ± 11 kJ/mol
WCl4 + CeCl3: no products of lower energy found